## Relaxed crystal structures (calculated, ±3 kJ/mol per atom)

### Zn2Ti3O8
Space group Cm (No. 8), 26 atoms in the conventional cell
Cell: a = 10.229 Å, b = 5.979 Å, c = 5.057 Å, β = 112.02 °
Ti ×2 at 0.0030 0.0000 0.5052; neighbours 6 O at 1.91–1.98 Å
Ti ×4 at 0.4985 0.7660 0.0013; neighbours 6 O at 1.89–2.08 Å, 1 Ti at 2.80 Å
Zn ×2 at 0.6859 0.0000 0.6599; neighbours 4 O at 1.95–2.04 Å
Zn ×2 at 0.3140 0.0000 0.3387; neighbours 4 O at 1.96–2.04 Å
O ×2 at 0.3893 0.0000 0.7727; neighbours 2 Ti at 1.89 Å, 1 Zn at 2.04 Å
O ×2 at 0.6100 0.0000 0.2258; neighbours 2 Ti at 1.89 Å, 1 Zn at 2.04 Å
O ×2 at 0.8899 0.0000 0.7485; neighbours 1 Zn at 1.96 Å, 3 Ti at 1.98–2.08 Å
O ×2 at 0.1102 0.0000 0.2503; neighbours 1 Zn at 1.96 Å, 3 Ti at 1.98–2.08 Å
O ×4 at 0.6063 0.2691 0.7595; neighbours 2 Ti at 1.91–1.94 Å, 1 Zn at 1.95 Å
O ×4 at 0.3937 0.2695 0.2387; neighbours 2 Ti at 1.90–1.96 Å, 1 Zn at 1.96 Å
Volume 143.4 Å³ per formula unit, formation energy -3514 kJ/mol

---

### ZnTi3O7
Space group Pnma (No. 62), 44 atoms in the conventional cell
Cell: a = 9.769 Å, b = 10.343 Å, c = 5.461 Å
Ti ×8 at 0.1893 0.9695 0.2429; neighbours 5 O at 1.68–2.05 Å
Ti ×4 at 0.2822 0.2500 0.2314; neighbours 5 O at 1.69–2.00 Å
Zn ×4 at 0.5542 0.2500 0.8883; neighbours 5 O at 1.98–2.18 Å
O ×8 at 0.7842 0.8779 0.5218; neighbours 3 Ti at 1.96–2.05 Å, 1 Zn at 2.18 Å
O ×8 at 0.7761 0.8847 0.9889; neighbours 3 Ti at 1.91–2.00 Å
O ×4 at 0.9548 0.2500 0.2884; neighbours 1 Ti at 1.69 Å, 1 Zn at 2.01 Å
O ×8 at 0.5303 0.5933 0.2568; neighbours 1 Ti at 1.68 Å, 1 Zn at 1.98 Å
Volume 137.9 Å³ per formula unit, formation energy -3067 kJ/mol

---

### Zn2TiO4
Space group C2 (No. 5), 112 atoms in the conventional cell
Cell: a = 16.751 Å, b = 11.978 Å, c = 5.994 Å, β = 90.14 °
Ti ×4 at 0.1256 0.4990 0.2622; neighbours 6 O at 1.88–2.07 Å
Ti ×4 at 0.6244 0.5011 0.2485; neighbours 6 O at 1.93–2.01 Å
Ti ×2 at 0.0000 0.3684 0.0000; neighbours 6 O at 1.89–2.05 Å
Ti ×4 at 0.2480 0.6312 0.9955; neighbours 6 O at 1.88–2.05 Å
Ti ×2 at 0.0000 0.8686 0.5000; neighbours 6 O at 1.88–2.05 Å
Zn ×4 at 0.2511 0.6272 0.4962; neighbours 6 O at 2.05–2.16 Å
Zn ×4 at 0.1251 0.7504 0.2490; neighbours 6 O at 2.04–2.16 Å
Zn ×4 at 0.1250 0.2499 0.2578; neighbours 6 O at 2.03–2.17 Å
Zn ×4 at 0.3137 0.3771 0.2393; neighbours 4 O at 1.95–1.99 Å
Zn ×4 at 0.8121 0.3765 0.2443; neighbours 4 O at 1.97 Å
Zn ×4 at 0.9376 0.6228 0.2541; neighbours 4 O at 1.97 Å
Zn ×4 at 0.9368 0.1236 0.2561; neighbours 4 O at 1.95–2.00 Å
Zn ×2 at 0.0000 0.8727 0.0000; neighbours 6 O at 2.05–2.14 Å
Zn ×2 at 0.0000 0.3730 0.5000; neighbours 6 O at 2.06–2.14 Å
O ×4 at 0.1261 0.6180 0.4692; neighbours 1 Ti at 1.89 Å, 3 Zn at 1.97–2.10 Å
O ×4 at 0.1255 0.3836 0.4758; neighbours 1 Ti at 1.88 Å, 3 Zn at 1.98–2.11 Å
O ×4 at 0.6271 0.6188 0.4729; neighbours 3 Zn at 1.95–2.05 Å, 1 Ti at 1.95 Å
O ×4 at 0.6178 0.3843 0.4885; neighbours 2 Ti at 1.98–2.01 Å, 2 Zn at 1.99–2.16 Å
O ×4 at 0.0089 0.4920 0.2344; neighbours 2 Ti at 1.96–2.05 Å, 2 Zn at 1.97–2.14 Å
O ×4 at 0.5085 0.4923 0.2643; neighbours 2 Ti at 1.95–2.05 Å, 2 Zn at 1.98–2.14 Å
O ×4 at 0.7414 0.5085 0.2398; neighbours 2 Ti at 1.96–2.04 Å, 2 Zn at 1.98–2.13 Å
O ×4 at 0.2410 0.5072 0.2294; neighbours 2 Ti at 1.95–2.05 Å, 2 Zn at 1.98–2.16 Å
O ×4 at 0.7504 0.7377 0.2351; neighbours 1 Ti at 1.88 Å, 3 Zn at 1.98–2.11 Å
O ×4 at 0.2507 0.7365 0.2312; neighbours 1 Ti at 1.89 Å, 3 Zn at 1.97–2.11 Å
O ×4 at 0.9992 0.7629 0.2676; neighbours 1 Ti at 1.88 Å, 3 Zn at 1.97–2.12 Å
O ×4 at 0.9996 0.2628 0.2352; neighbours 1 Ti at 1.89 Å, 3 Zn at 1.98–2.11 Å
O ×4 at 0.1331 0.6171 0.0108; neighbours 2 Ti at 1.93–2.07 Å, 2 Zn at 1.98–2.15 Å
O ×4 at 0.6324 0.6152 0.0154; neighbours 2 Ti at 1.96–2.01 Å, 2 Zn at 2.00–2.17 Å
O ×4 at 0.1162 0.3819 0.0167; neighbours 2 Ti at 1.96–2.04 Å, 2 Zn at 1.98–2.15 Å
O ×4 at 0.6219 0.3813 0.0320; neighbours 1 Ti at 1.93 Å, 3 Zn at 1.95–2.05 Å
Volume 75.2 Å³ per formula unit, formation energy -1654 kJ/mol

---

### Zn2Ti2O5
Space group P2_1 (No. 4), 18 atoms in the conventional cell
Cell: a = 3.031 Å, b = 12.286 Å, c = 5.422 Å, β = 90.05 °
Ti ×2 at 0.5021 0.1053 0.3544; neighbours 4 O at 1.83–2.05 Å
Ti ×2 at 0.4720 0.8605 0.9853; neighbours 6 O at 1.90–2.07 Å
Zn ×2 at 0.0051 0.3573 0.5063; neighbours 6 O at 2.08–2.19 Å
Zn ×2 at 0.9970 0.6134 0.0829; neighbours 3 O at 2.02–2.16 Å
O ×2 at 0.5010 0.9528 0.3042; neighbours 2 Ti at 1.89–2.07 Å, 2 Zn at 2.16–2.19 Å
O ×2 at 0.4972 0.7706 0.6941; neighbours 2 Ti at 1.93–2.05 Å, 2 Zn at 2.14 Å
O ×2 at 0.0046 0.7846 0.1481; neighbours 2 Ti at 1.91–2.06 Å, 2 Zn at 2.08–2.13 Å
O ×2 at 0.9971 0.6148 0.4558; neighbours 2 Ti at 1.83 Å, 1 Zn at 2.02 Å
O ×2 at 0.9982 0.4406 0.1588; neighbours 2 Ti at 1.90–2.04 Å, 2 Zn at 2.14–2.16 Å
Volume 101.0 Å³ per formula unit, formation energy -2055 kJ/mol


## Relaxed crystal structures (±0.03 eV/atom)

ZnTi2O4
Space group Cm (No. 8), 84 atoms in the conventional cell
Cell: a = 10.605 Å, b = 5.891 Å, c = 14.689 Å, β = 90.08 °
Ti ×4 at 0.9267 0.2722 0.1645; neighbours 6 O at 1.96–2.14 Å, 1 Ti at 2.68 Å
Ti ×2 at 0.5045 0.0000 0.3808; neighbours 4 O at 1.92–1.95 Å
Ti ×2 at 0.5053 0.0000 0.9900; neighbours 6 O at 2.04–2.16 Å, 2 Ti at 2.68 Å
Ti ×4 at 0.7484 0.7296 0.4992; neighbours 6 O at 1.97–2.20 Å, 1 Ti at 2.70 Å
Ti ×2 at 0.8274 0.0000 0.7107; neighbours 4 O at 1.84 Å
Ti ×4 at 0.5752 0.2300 0.8409; neighbours 6 O at 2.03–2.24 Å, 2 Ti at 2.68–2.71 Å
Ti ×2 at 0.6672 0.5000 0.2809; neighbours 4 O at 1.89–1.97 Å
Ti ×2 at 0.5022 0.0000 0.6251; neighbours 4 O at 1.92–1.95 Å
Ti ×2 at 0.8386 0.0000 0.9642; neighbours 4 O at 1.83–1.86 Å
Zn ×2 at 0.6690 0.5000 0.0393; neighbours 4 O at 1.95–1.97 Å
Zn ×2 at 0.8350 0.0000 0.3314; neighbours 6 O at 2.08–2.14 Å
Zn ×2 at 0.6777 0.0000 0.1633; neighbours 6 O at 2.07–2.16 Å
Zn ×2 at 0.6578 0.5000 0.6697; neighbours 6 O at 2.08–2.18 Å
Zn ×2 at 0.9959 0.0000 0.4996; neighbours 6 O at 2.06–2.19 Å
Zn ×2 at 0.8199 0.5000 0.8342; neighbours 6 O at 2.03–2.15 Å
O ×4 at 0.5750 0.7657 0.0850; neighbours 2 Ti at 1.96–2.10 Å, 2 Zn at 1.97–2.10 Å
O ×2 at 0.5134 0.0000 0.2497; neighbours 3 Ti at 1.93–2.05 Å, 1 Zn at 2.16 Å
O ×2 at 0.8445 0.5000 0.0797; neighbours 1 Zn at 1.95 Å, 3 Ti at 2.03–2.16 Å
O ×4 at 0.9033 0.7532 0.4258; neighbours 2 Ti at 1.95–1.97 Å, 2 Zn at 2.06–2.14 Å
O ×2 at 0.9954 0.0000 0.2463; neighbours 3 Ti at 1.89–2.13 Å, 1 Zn at 2.11 Å
O ×2 at 0.8267 0.0000 0.5852; neighbours 3 Ti at 1.84–2.20 Å, 1 Zn at 2.19 Å
O ×4 at 0.7707 0.7529 0.2419; neighbours 2 Ti at 1.94–2.01 Å, 2 Zn at 2.08–2.10 Å
O ×2 at 0.8441 0.0000 0.0891; neighbours 3 Ti at 1.84–2.14 Å, 1 Zn at 2.07 Å
O ×2 at 0.6771 0.0000 0.4200; neighbours 3 Ti at 1.92–2.11 Å, 1 Zn at 2.12 Å
O ×4 at 0.7375 0.2470 0.7521; neighbours 2 Ti at 1.84–2.16 Å, 2 Zn at 2.10 Å
O ×2 at 0.8286 0.5000 0.5869; neighbours 3 Ti at 1.92–2.05 Å, 1 Zn at 2.18 Å
O ×4 at 0.5939 0.2597 0.5768; neighbours 2 Ti at 1.95–2.00 Å, 2 Zn at 2.08 Å
O ×2 at 0.6556 0.5000 0.9053; neighbours 2 Zn at 1.97–2.03 Å, 2 Ti at 2.04 Å
O ×2 at 0.6620 0.5000 0.4151; neighbours 3 Ti at 1.97–2.05 Å, 1 Zn at 2.16 Å
O ×2 at 0.9922 0.0000 0.7523; neighbours 3 Ti at 1.85–2.24 Å, 1 Zn at 2.14 Å
O ×2 at 0.6762 0.0000 0.9210; neighbours 4 Ti at 1.83–2.09 Å
O ×4 at 0.9144 0.2569 0.9157; neighbours 3 Ti at 1.86–2.04 Å, 1 Zn at 2.12 Å
O ×2 at 0.9912 0.5000 0.7562; neighbours 3 Ti at 1.93–2.04 Å, 1 Zn at 2.15 Å
Volume 76.5 Å³ per formula unit, formation energy -2.656 eV/atom

---

ZnTi4O8
Space group Cm (No. 8), 26 atoms in the conventional cell
Cell: a = 14.324 Å, b = 2.930 Å, c = 10.101 Å, β = 134.59 °
Ti ×2 at 0.2248 0.0000 0.8182; neighbours 6 O at 1.92–2.03 Å
Ti ×2 at 0.9108 0.5000 0.5245; neighbours 6 O at 1.90–2.05 Å
Ti ×2 at 0.2038 0.5000 0.4784; neighbours 6 O at 1.91–2.03 Å
Ti ×2 at 0.8878 0.0000 0.1823; neighbours 6 O at 1.93–1.99 Å
Zn ×2 at 0.0387 0.0000 0.9892; neighbours 2 Zn at 2.93 Å
O ×2 at 0.0169 0.5000 0.2966; neighbours 3 Ti at 1.91–1.98 Å
O ×2 at 0.2208 0.0000 0.6242; neighbours 3 Ti at 1.92–1.97 Å
O ×2 at 0.8948 0.0000 0.3812; neighbours 3 Ti at 1.94–1.96 Å
O ×2 at 0.0967 0.5000 0.7100; neighbours 3 Ti at 1.90–1.97 Å
O ×2 at 0.3560 0.5000 0.9562; neighbours 3 Ti at 1.99 Å
O ×2 at 0.8999 0.0000 0.6410; neighbours 3 Ti at 1.95–2.03 Å
O ×2 at 0.7648 0.5000 0.0548; neighbours 3 Ti at 1.93–2.03 Å
O ×2 at 0.2131 0.0000 0.3628; neighbours 3 Ti at 1.93–2.05 Å
Volume 151.0 Å³ per formula unit, formation energy -2.921 eV/atom

---

ZnTiO2
Space group Cm (No. 8), 32 atoms in the conventional cell
Cell: a = 14.849 Å, b = 2.920 Å, c = 10.781 Å, β = 123.80 °
Ti ×2 at 0.9360 0.5000 0.8180; neighbours 6 O at 1.95–2.09 Å
Ti ×2 at 0.1521 0.0000 0.9399; neighbours 6 O at 1.92–2.03 Å
Ti ×2 at 0.8626 0.0000 0.0586; neighbours 6 O at 1.95–2.02 Å
Ti ×2 at 0.0823 0.5000 0.1857; neighbours 6 O at 1.91–2.12 Å
Zn ×2 at 0.8666 0.0000 0.5525; neighbours 2 O at 2.07–2.29 Å
Zn ×2 at 0.0245 0.0000 0.4461; neighbours 1 O at 2.11 Å
Zn ×2 at 0.8434 0.5000 0.3416; neighbours 2 O at 2.05–2.09 Å
Zn ×2 at 0.1745 0.5000 0.6577; neighbours 2 O at 1.99–2.06 Å
O ×2 at 0.0090 0.0000 0.2392; neighbours 3 Ti at 1.95–2.08 Å, 1 Zn at 2.11 Å
O ×2 at 0.4214 0.0000 0.9941; neighbours 4 Ti at 2.01–2.12 Å
O ×2 at 0.5942 0.0000 0.0087; neighbours 4 Ti at 2.01–2.09 Å
O ×2 at 0.0063 0.0000 0.7664; neighbours 3 Ti at 1.92–2.04 Å, 1 Zn at 2.07 Å
O ×2 at 0.3314 0.5000 0.7339; neighbours 2 Ti at 1.95 Å, 2 Zn at 1.99–2.29 Å
O ×2 at 0.2110 0.5000 0.8724; neighbours 3 Ti at 2.02–2.03 Å, 1 Zn at 2.06 Å
O ×2 at 0.6820 0.5000 0.2623; neighbours 2 Ti at 1.91 Å, 1 Zn at 2.05 Å
O ×2 at 0.8029 0.5000 0.1226; neighbours 3 Ti at 2.00–2.02 Å, 1 Zn at 2.09 Å
Volume 48.6 Å³ per formula unit, formation energy -2.266 eV/atom

---

Zn3Ti2O7
Space group Cmc2_1 (No. 36), 48 atoms in the conventional cell
Cell: a = 18.037 Å, b = 5.152 Å, c = 5.221 Å
Ti ×8 at 0.1037 0.7466 0.7665; neighbours 6 O at 1.87–2.05 Å
Zn ×4 at 0.0000 0.2445 0.7200; neighbours 4 O at 2.00–2.22 Å
Zn ×8 at 0.3013 0.7708 0.8024; neighbours 4 O at 1.97–2.04 Å
O ×8 at 0.2956 0.1413 0.6825; neighbours 1 Ti at 1.95 Å, 3 Zn at 1.97–2.04 Å
O ×8 at 0.3705 0.4243 0.0655; neighbours 2 Ti at 1.87–2.05 Å, 1 Zn at 2.02 Å
O ×8 at 0.4219 0.9287 0.9281; neighbours 2 Ti at 1.90–2.04 Å, 1 Zn at 2.02 Å
O ×4 at 0.5000 0.3668 0.8100; neighbours 2 Ti at 1.98 Å, 2 Zn at 2.00–2.22 Å
Volume 121.3 Å³ per formula unit, formation energy -2.505 eV/atom

---

ZnTi2O4
Space group Imm2 (No. 44), 28 atoms in the conventional cell
Cell: a = 5.878 Å, b = 6.006 Å, c = 8.750 Å
Ti ×2 at 0.0000 0.0000 0.1164; neighbours 4 O at 1.92–1.95 Å
Ti ×2 at 0.5000 0.0000 0.3759; neighbours 4 O at 1.94 Å
Ti ×4 at 0.2356 0.5000 0.2503; neighbours 6 O at 1.98–2.12 Å, 1 Ti at 2.77 Å
Zn ×4 at 0.5000 0.2524 0.0041; neighbours 6 O at 2.09–2.17 Å
O ×4 at 0.2498 0.5000 0.0223; neighbours 2 Ti at 1.95–2.00 Å, 2 Zn at 2.10 Å
O ×4 at 0.5000 0.2601 0.2440; neighbours 3 Ti at 1.94–2.12 Å, 1 Zn at 2.10 Å
O ×4 at 0.0000 0.2458 0.2563; neighbours 3 Ti at 1.92–2.06 Å, 1 Zn at 2.17 Å
O ×4 at 0.7582 0.5000 0.4770; neighbours 2 Ti at 1.95–1.98 Å, 2 Zn at 2.09 Å
Volume 77.2 Å³ per formula unit, formation energy -2.626 eV/atom

---

ZnTi2O4
Space group Fd-3m (No. 227), 56 atoms in the conventional cell, origin choice 2
Cell: a = 8.466 Å
Ti ×16 at 0.2500 0.2500 0.0000; neighbours 6 O at 2.04 Å
Zn ×8 at 0.1250 0.6250 0.1250; neighbours 4 O at 1.96 Å
O ×32 at 0.5089 0.2411 0.5089; neighbours 1 Zn at 1.96 Å, 3 Ti at 2.04 Å
Volume 75.8 Å³ per formula unit, formation energy -2.764 eV/atom
Same arrangement of atoms: HgAl2Se4, CoIn2Se4, MgBi2O4, CuCr2Se4